Relaxed crystal structures (calculated, ±0.05 eV/atom)

### MoF5
Space group C2/m (No. 12), 12 atoms in the conventional cell
Cell: a = 8.835 Å, b = 3.989 Å, c = 6.314 Å, β = 133.55 °
Mo ×2 at 0.0000 0.0000 0.0000; neighbours 6 F at 1.81–1.99 Å
F ×4 at 0.7788 0.5000 0.1871; neighbours 1 Mo at 1.86 Å
F ×4 at 0.0870 0.0000 0.3561; neighbours 1 Mo at 1.81 Å
F ×2 at 0.0000 0.5000 0.0000; neighbours 2 Mo at 1.99 Å
Volume 80.6 Å³ per formula unit, formation energy -2.365 eV/atom

---

### Nb5BSi3
Space group P6_3/mcm (No. 193), 18 atoms in the conventional cell
Cell: a = 7.593 Å, c = 5.268 Å
Nb ×4 at 0.3333 0.6667 0.0000; neighbours 8 Nb at 2.63–3.19 Å, 6 Si at 2.67 Å
Nb ×6 at 0.7521 0.0000 0.7500; neighbours 2 B at 2.30 Å, 5 Si at 2.66–2.88 Å, 10 Nb at 3.19–3.26 Å
Si ×6 at 0.4011 0.0000 0.7500; neighbours 9 Nb at 2.66–2.88 Å
B ×2 at 0.0000 0.0000 0.0000; neighbours 6 Nb at 2.30 Å
Volume 131.5 Å³ per formula unit, formation energy -0.742 eV/atom
Same arrangement of atoms: Lu5BSi3, Sm5CuPb3, Ce5NiPb3, Zr5Sb3P